## Relaxed crystal structures (calculated, ±5 kJ/mol per atom)

Pd7Ga3
Space group C2/m (No. 12), 20 atoms in the conventional cell
Cell: a = 13.508 Å, b = 4.046 Å, c = 5.406 Å, β = 105.01 °
Ga ×2 at 0.0000 0.0000 0.0000; neighbours 12 Pd at 2.53–3.07 Å
Ga ×4 at 0.1914 0.0000 0.6612; neighbours 10 Pd at 2.50–2.88 Å
Pd ×2 at 0.0000 0.0000 0.5000; neighbours 4 Ga at 2.50–2.70 Å, 8 Pd at 2.81 Å
Pd ×4 at 0.2060 0.0000 0.1392; neighbours 5 Ga at 2.53–2.88 Å, 8 Pd at 2.79–2.98 Å
Pd ×4 at 0.3755 0.0000 0.6173; neighbours 5 Ga at 2.54–3.07 Å, 8 Pd at 2.75–2.98 Å
Pd ×4 at 0.4171 0.0000 0.1450; neighbours 4 Ga at 2.53–2.85 Å, 9 Pd at 2.75–3.05 Å
Volume 142.7 Å³ per formula unit, formation energy -646 kJ/mol

---

PdGa
Space group P2_13 (No. 198), 8 atoms in the conventional cell
Cell: a = 4.868 Å
Ga ×4 at 0.1574 0.6574 0.8426; neighbours 7 Pd at 2.53–2.69 Å, 6 Ga at 3.01 Å
Pd ×4 at 0.8570 0.3570 0.1430; neighbours 7 Ga at 2.53–2.69 Å, 6 Pd at 2.99 Å
Volume 28.8 Å³ per formula unit, formation energy -148 kJ/mol
Same arrangement of atoms: PdHg, PtGa, HfSn, CoGe

---

Pd5Ga2
Space group Pnma (No. 62), 28 atoms in the conventional cell
Cell: a = 5.388 Å, b = 4.053 Å, c = 18.316 Å
Ga ×4 at 0.7011 0.7500 0.9562; neighbours 10 Pd at 2.50–2.88 Å
Ga ×4 at 0.1663 0.7500 0.8238; neighbours 12 Pd at 2.52–3.08 Å
Pd ×4 at 0.6394 0.7500 0.2345; neighbours 4 Ga at 2.52–3.08 Å, 9 Pd at 2.73–3.02 Å
Pd ×4 at 0.1694 0.7500 0.9694; neighbours 5 Ga at 2.53–2.88 Å, 8 Pd at 2.78–2.95 Å
Pd ×4 at 0.5361 0.7500 0.0885; neighbours 5 Ga at 2.53–3.04 Å, 8 Pd at 2.73–2.94 Å
Pd ×4 at 0.6625 0.7500 0.8201; neighbours 4 Ga at 2.50–2.72 Å, 8 Pd at 2.78–2.84 Å
Pd ×4 at 0.5372 0.7500 0.3817; neighbours 4 Ga at 2.54–2.82 Å, 9 Pd at 2.74–3.02 Å
Volume 100.0 Å³ per formula unit, formation energy -433 kJ/mol

---

Pd3Ga
Space group P6_3/mmc (No. 194), 8 atoms in the conventional cell
Cell: a = 5.505 Å, c = 4.367 Å
Ga ×2 at 0.6667 0.3333 0.2500; neighbours 12 Pd at 2.69–2.75 Å
Pd ×6 at 0.3365 0.1683 0.7500; neighbours 4 Ga at 2.69–2.75 Å, 8 Pd at 2.71–2.78 Å
Volume 57.3 Å³ per formula unit, formation energy -201 kJ/mol
Same arrangement of atoms: Hg3In, Er3Tm, Pr3Y, TmPu3

---

PmPd2Ga
Space group Fm-3m (No. 225), 16 atoms in the conventional cell
Cell: a = 6.628 Å
Pm ×4 at 0.0000 0.5000 0.5000; neighbours 8 Pd at 2.87 Å, 6 Ga at 3.31 Å, 12 Pm at 4.69 Å
Ga ×4 at 0.0000 0.5000 0.0000; neighbours 8 Pd at 2.87 Å, 6 Pm at 3.31 Å
Pd ×8 at 0.7500 0.7500 0.2500; neighbours 4 Ga at 2.87 Å, 4 Pm at 2.87 Å, 6 Pd at 3.31 Å
Volume 72.8 Å³ per formula unit, formation energy -302 kJ/mol
Same arrangement of atoms: PaRu2In, TmThOs2, PmRh2Hg

---

ScPdGa
Space group Pnma (No. 62), 12 atoms in the conventional cell
Cell: a = 6.243 Å, b = 4.349 Å, c = 7.508 Å
Sc ×4 at 0.4910 0.2500 0.7152; neighbours 6 Pd at 2.80–3.19 Å, 6 Ga at 2.95–3.02 Å, 4 Sc at 3.16–3.90 Å
Ga ×4 at 0.8017 0.2500 0.4198; neighbours 4 Pd at 2.52–2.69 Å, 6 Sc at 2.95–3.02 Å
Pd ×4 at 0.7322 0.2500 0.0893; neighbours 4 Ga at 2.52–2.69 Å, 6 Sc at 2.80–3.19 Å
Volume 51.0 Å³ per formula unit, formation energy -263 kJ/mol